Crystal structures (computed, from a machine-learned potential, ±0.03 eV/atom)

### Li3BiF6
Space group P1 (No. 1), 10 atoms in the conventional cell
Cell: a = 5.173 Å, b = 5.190 Å, c = 5.301 Å, α = 108.47 °, β = 95.32 °, γ = 107.77 °
Li ×1 at 0.4401 0.1658 0.7384; neighbours 5 F at 1.84–2.07 Å
Li ×1 at 0.0475 0.4534 0.6839; neighbours 5 F at 1.88–2.07 Å
Li ×1 at 0.5898 0.5374 0.4765; neighbours 4 F at 1.80–1.92 Å
Bi ×1 at 0.9328 0.0171 0.0577; neighbours 6 F at 2.10–2.39 Å
F ×1 at 0.2445 0.8647 0.8614; neighbours 2 Li at 1.92 Å, 1 Bi at 2.21 Å
F ×1 at 0.8361 0.4034 0.3093; neighbours 2 Li at 1.80–2.07 Å, 1 Bi at 2.26 Å
F ×1 at 0.2057 0.3586 0.9745; neighbours 2 Li at 1.94–2.07 Å, 1 Bi at 2.10 Å
F ×1 at 0.7301 0.5073 0.8048; neighbours 3 Li at 1.84–1.89 Å, 1 Bi at 2.39 Å
F ×1 at 0.2596 0.2389 0.4498; neighbours 3 Li at 1.88–2.03 Å, 1 Bi at 2.27 Å
F ×1 at 0.7138 0.9534 0.6437; neighbours 2 Li at 1.92–2.05 Å, 1 Bi at 2.25 Å
Volume 125.7 Å³ per formula unit, formation energy -2.788 eV/atom

---

### LiBiF5
Space group I-4 (No. 82), 14 atoms in the conventional cell
Cell: a = 6.787 Å, c = 4.302 Å
Li ×2 at 0.5000 0.5000 0.0000; neighbours 4 F at 1.85 Å
Bi ×2 at 0.5000 0.0000 0.2500; neighbours 6 F at 2.08–2.15 Å
F ×2 at 0.5000 0.0000 0.7500; neighbours 2 Bi at 2.15 Å
F ×8 at 0.5957 0.2917 0.2324; neighbours 1 Li at 1.85 Å, 1 Bi at 2.08 Å
Volume 99.1 Å³ per formula unit, formation energy -2.237 eV/atom

---

### Li3BiF6
Space group P1 (No. 1), 10 atoms in the conventional cell
Cell: a = 5.112 Å, b = 5.259 Å, c = 5.358 Å, α = 62.86 °, β = 64.64 °, γ = 89.50 °
Li ×1 at 0.4796 0.5194 0.0303; neighbours 5 F at 1.91–2.07 Å
Li ×1 at 0.3585 0.9305 0.3771; neighbours 5 F at 1.91–2.01 Å
Li ×1 at 0.8165 0.4294 0.3906; neighbours 5 F at 1.87–2.05 Å
Bi ×1 at 0.0589 0.1009 0.9182; neighbours 6 F at 2.15–2.38 Å
F ×1 at 0.6872 0.2207 0.2452; neighbours 3 Li at 1.87–2.07 Å, 1 Bi at 2.28 Å
F ×1 at 0.2458 0.7554 0.8198; neighbours 2 Li at 1.91–2.02 Å, 1 Bi at 2.21 Å
F ×1 at 0.0424 0.7678 0.3530; neighbours 2 Li at 1.91–2.01 Å, 1 Bi at 2.15 Å
F ×1 at 0.1307 0.2379 0.4002; neighbours 3 Li at 1.90–2.00 Å, 1 Bi at 2.38 Å
F ×1 at 0.5260 0.2817 0.8171; neighbours 2 Li at 1.88–2.00 Å, 1 Bi at 2.32 Å
F ×1 at 0.6544 0.7561 0.1487; neighbours 3 Li at 1.99–2.05 Å, 1 Bi at 2.22 Å
Volume 112.7 Å³ per formula unit, formation energy -2.813 eV/atom